Relaxed crystal structures (computed, from a machine-learned potential, ±3 kJ/mol per atom)

### GdTe2ClO5
Space group P4/mmm (No. 123), 9 atoms in the conventional cell
Cell: a = 3.852 Å, c = 8.388 Å
Gd ×1 at 0.0000 0.0000 0.0000
Te ×2 at 0.5000 0.5000 0.7362
Cl ×1 at 0.0000 0.0000 0.5000
O ×4 at 0.5000 0.0000 0.1838
O ×1 at 0.5000 0.5000 0.0000
Volume 124.5 Å³ per formula unit, formation energy -1600 kJ/mol

---

### GdTiClO3
Space group C2/m (No. 12), 24 atoms in the conventional cell
Cell: a = 9.698 Å, b = 3.906 Å, c = 9.924 Å, β = 106.76 °
Gd ×4 at 0.2804 0.0000 0.7967
Ti ×4 at 0.8799 0.0000 0.5671
Cl ×4 at 0.1123 0.5000 0.9029
O ×4 at 0.3519 0.5000 0.7451
O ×4 at 0.1679 0.5000 0.4372
O ×4 at 0.9223 0.0000 0.3775
Volume 90.0 Å³ per formula unit, formation energy -1952 kJ/mol

---

### Gd3WCl3O6
Space group P6_3/m (No. 176), 26 atoms in the conventional cell
Cell: a = 9.069 Å, c = 5.240 Å
Gd ×6 at 0.0912 0.6864 0.7500
W ×2 at 0.6667 0.3333 0.7500
Cl ×6 at 0.2401 0.0494 0.7500
O ×12 at 0.5216 0.3636 0.5148
Volume 186.6 Å³ per formula unit, formation energy -3915 kJ/mol

---

### Rb3GdCl6
Space group Fm-3m (No. 225), 40 atoms in the conventional cell
Cell: a = 11.329 Å
Rb ×8 at 0.2500 0.7500 0.2500
Rb ×4 at 0.0000 0.0000 0.5000
Gd ×4 at 0.5000 0.0000 0.5000
Cl ×24 at 0.2328 0.5000 0.5000
Volume 363.5 Å³ per formula unit, formation energy -2286 kJ/mol

---

### Rb2GdCl5
Space group Pnma (No. 62), 32 atoms in the conventional cell
Cell: a = 12.916 Å, b = 8.728 Å, c = 8.060 Å
Rb ×8 at 0.6703 0.0073 0.4370
Gd ×4 at 0.9951 0.7500 0.4284
Cl ×4 at 0.8215 0.7500 0.6111
Cl ×8 at 0.9314 0.0440 0.3347
Cl ×4 at 0.9890 0.7500 0.0918
Cl ×4 at 0.6975 0.7500 0.1503
Volume 227.1 Å³ per formula unit, formation energy -1943 kJ/mol

---

### Gd2SCl4
Space group C2/c (No. 15), 28 atoms in the conventional cell
Cell: a = 14.997 Å, b = 6.314 Å, c = 6.919 Å, β = 98.03 °
Gd ×8 at 0.8927 0.7929 0.4216
S ×4 at 0.0000 0.0677 0.2500
Cl ×8 at 0.9111 0.6063 0.0745
Cl ×8 at 0.7796 0.0817 0.1815
Volume 162.2 Å³ per formula unit, formation energy -1735 kJ/mol